## Crystal structures (calculated, ±0.03 eV per atom)

Li3Fe4O8
Space group R-3m (No. 166), 45 atoms in the conventional cell
Cell: a = 5.825 Å, c = 14.363 Å
Li ×9; neighbours 6 O at 2.12 Å
Fe ×9; neighbours 6 O at 2.00–2.03 Å
Fe ×3; neighbours 6 O at 1.89 Å
O ×18; neighbours 3 Fe at 1.89–2.03 Å, 2 Li at 2.12 Å
O ×6; neighbours 3 Fe at 2.00 Å, 3 Li at 2.13 Å
Volume 140.7 Å³ per formula unit, formation energy -27.14 eV per formula unit

---

Li6FeO6
Space group P1 (No. 1), 13 atoms in the conventional cell
Cell: a = 5.186 Å, b = 5.289 Å, c = 5.498 Å, α = 63.33 °, β = 65.09 °, γ = 64.33 °
Li ×1; neighbours 5 O at 1.91–2.19 Å
Li ×1; neighbours 5 O at 1.92–2.47 Å
Li ×1; neighbours 5 O at 1.92–2.35 Å
Li ×1; neighbours 5 O at 1.94–2.18 Å
Li ×1; neighbours 4 O at 1.90–1.98 Å
Li ×1; neighbours 5 O at 1.90–2.12 Å
Fe ×1; neighbours 6 O at 1.79–1.94 Å
O ×1; neighbours 1 Fe at 1.80 Å, 4 Li at 1.94–2.03 Å
O ×1; neighbours 1 Fe at 1.79 Å, 5 Li at 1.93–2.35 Å
O ×1; neighbours 1 Fe at 1.88 Å, 5 Li at 1.90–2.05 Å
O ×1; neighbours 1 Fe at 1.89 Å, 5 Li at 1.90–2.05 Å
O ×1; neighbours 1 Fe at 1.86 Å, 5 Li at 1.92–2.18 Å
O ×1; neighbours 5 Li at 1.94–2.47 Å, 1 Fe at 1.94 Å
Volume 116.5 Å³ per formula unit, formation energy -22.48 eV per formula unit

---

LiFe3O6
Space group Cc (No. 9), 40 atoms in the conventional cell
Cell: a = 8.716 Å, b = 5.045 Å, c = 10.152 Å, β = 107.25 °
Li ×4; neighbours 6 O at 2.06–2.16 Å
Fe ×4; neighbours 6 O at 1.96–2.11 Å
Fe ×4; neighbours 6 O at 1.95–2.11 Å
Fe ×4; neighbours 6 O at 1.80–1.91 Å
O ×4; neighbours 3 Fe at 1.80–2.11 Å, 1 Li at 2.15 Å
O ×4; neighbours 3 Fe at 1.84–2.04 Å, 1 Li at 2.16 Å
O ×4; neighbours 3 Fe at 1.91–1.96 Å, 1 Li at 2.12 Å
O ×4; neighbours 3 Fe at 1.91–1.99 Å, 1 Li at 2.06 Å
O ×4; neighbours 3 Fe at 1.80–2.11 Å, 1 Li at 2.15 Å
O ×4; neighbours 3 Fe at 1.91–1.96 Å, 1 Li at 2.10 Å
Volume 106.6 Å³ per formula unit, formation energy -14.75 eV per formula unit

---

Li5Fe3O8
Space group Cc (No. 9), 64 atoms in the conventional cell
Cell: a = 5.704 Å, b = 9.956 Å, c = 9.679 Å, β = 92.11 °
Li ×4; neighbours 6 O at 2.01–2.22 Å
Li ×4; neighbours 6 O at 2.05–2.37 Å
Li ×4; neighbours 6 O at 2.01–2.10 Å
Li ×4; neighbours 6 O at 2.02–2.20 Å
Li ×4; neighbours 6 O at 1.99–2.22 Å
Fe ×4; neighbours 6 O at 1.83–2.08 Å
Fe ×4; neighbours 6 O at 1.97–2.04 Å
Fe ×4; neighbours 6 O at 1.83–2.09 Å
O ×4; neighbours 3 Fe at 1.98–2.07 Å, 3 Li at 1.99–2.02 Å
O ×4; neighbours 2 Fe at 1.90–1.92 Å, 4 Li at 2.01–2.37 Å
O ×4; neighbours 2 Fe at 1.92 Å, 4 Li at 2.01–2.13 Å
O ×4; neighbours 3 Fe at 1.97–2.09 Å, 3 Li at 2.08–2.16 Å
O ×4; neighbours 2 Fe at 1.83–2.03 Å, 4 Li at 2.10–2.21 Å
O ×4; neighbours 2 Fe at 1.87–2.01 Å, 4 Li at 2.03–2.11 Å
O ×4; neighbours 2 Fe at 1.86–2.01 Å, 4 Li at 2.02–2.10 Å
O ×4; neighbours 2 Fe at 1.83–2.04 Å, 4 Li at 2.08–2.22 Å
Volume 137.3 Å³ per formula unit, formation energy -29.43 eV per formula unit

---

Li3Fe5O12
Space group P1 (No. 1), 20 atoms in the conventional cell
Cell: a = 4.844 Å, b = 5.239 Å, c = 7.168 Å, α = 95.84 °, β = 90.21 °, γ = 91.26 °
Li ×1; neighbours 6 O at 1.94–2.33 Å
Li ×1; neighbours 6 O at 1.90–2.24 Å
Li ×1; neighbours 6 O at 1.97–2.27 Å
Fe ×1; neighbours 6 O at 1.80–2.02 Å
Fe ×1; neighbours 6 O at 1.74–2.02 Å
Fe ×1; neighbours 6 O at 1.80–1.92 Å
Fe ×1; neighbours 6 O at 1.73–2.03 Å
Fe ×1; neighbours 6 O at 1.86–2.18 Å
O ×1; neighbours 2 Fe at 1.81–1.93 Å, 2 Li at 1.94–2.10 Å
O ×1; neighbours 2 Fe at 1.80–1.87 Å, 2 Li at 1.93–2.13 Å
O ×1; neighbours 3 Fe at 1.85–1.93 Å, 1 Li at 2.33 Å
O ×1; neighbours 2 Fe at 1.73–2.02 Å, 2 Li at 1.97–2.11 Å
O ×1; neighbours 3 Fe at 1.84–2.02 Å, 1 Li at 2.25 Å
O ×1; neighbours 2 Fe at 1.74–2.00 Å, 2 Li at 1.97–2.24 Å
O ×1; neighbours 3 Fe at 1.80–2.03 Å, 1 Li at 2.27 Å
O ×1; neighbours 3 Fe at 1.83–2.08 Å, 1 Li at 1.99 Å
O ×1; neighbours 3 Fe at 1.87–2.18 Å, 1 Li at 1.94 Å
O ×1; neighbours 2 Fe at 1.80–1.96 Å, 2 Li at 1.92–2.09 Å
O ×1; neighbours 3 Fe at 1.85–2.12 Å, 1 Li at 1.96 Å
O ×1; neighbours 2 Fe at 1.80–1.86 Å, 2 Li at 1.90–2.07 Å
Volume 180.9 Å³ per formula unit, formation energy -29.36 eV per formula unit

---

Li3Fe4O8
Space group P1 (No. 1), 15 atoms in the conventional cell
Cell: a = 5.074 Å, b = 5.463 Å, c = 6.415 Å, α = 90.10 °, β = 90.07 °, γ = 90.08 °
Li ×1; neighbours 4 O at 1.97–2.01 Å
Li ×1; neighbours 4 O at 1.91–2.02 Å
Li ×1; neighbours 4 O at 1.93–2.02 Å
Fe ×1; neighbours 4 O at 1.78–1.86 Å
Fe ×1; neighbours 4 O at 1.83–1.89 Å
Fe ×1; neighbours 4 O at 1.81–1.89 Å
Fe ×1; neighbours 4 O at 1.82–1.89 Å
O ×1; neighbours 2 Fe at 1.86–1.89 Å, 2 Li at 2.00–2.02 Å
O ×1; neighbours 2 Fe at 1.82 Å, 1 Li at 1.93 Å
O ×1; neighbours 2 Fe at 1.84–1.89 Å, 2 Li at 2.01 Å
O ×1; neighbours 2 Fe at 1.81–1.84 Å, 1 Li at 1.91 Å
O ×1; neighbours 2 Fe at 1.86–1.89 Å, 2 Li at 1.97–2.01 Å
O ×1; neighbours 2 Fe at 1.87–1.89 Å, 2 Li at 1.96–1.98 Å
O ×1; neighbours 2 Fe at 1.78–1.86 Å, 1 Li at 1.99 Å
O ×1; neighbours 2 Fe at 1.78–1.88 Å, 1 Li at 1.97 Å
Volume 177.8 Å³ per formula unit, formation energy -26.24 eV per formula unit